## Crystal structures of Pr5Ga3 (calculated, from a machine-learned potential, ±7 meV/atom)

A) P4/ncc, 218.0 Å³ per formula unit, energy above the lowest 0 meV/atom; a = 7.934 Å, c = 13.856 Å; origin choice 2
   Pr (0.067, 0.588, 0.600): 5 Ga at 3.09–3.35 Å, 11 Pr at 3.29–4.31 Å
   Pr (0.250, 0.250, 0.723): 6 Ga at 3.10–3.82 Å, 8 Pr at 3.49–3.74 Å
   Ga (0.870, 0.130, 0.250): 1 Ga at 2.69 Å, 8 Pr at 3.09–3.19 Å
   Ga (0.250, 0.250, 0.499): 10 Pr at 3.10–3.82 Å

B) I4/mcm, 213.1 Å³ per formula unit, energy above the lowest 4 meV/atom; a = 12.085 Å, c = 5.836 Å
   Pr (0.219, 0.088, 0.000): 6 Ga at 3.14–3.38 Å, 11 Pr at 3.30–4.94 Å
   Pr (0.500, 0.000, 0.750): 10 Pr at 2.92–3.84 Å, 4 Ga at 3.09 Å
   Ga (0.659, 0.159, 0.000): 10 Pr at 3.09–3.38 Å
   Ga (0.000, 0.000, 0.750): 2 Ga at 2.92 Å, 8 Pr at 3.20 Å


## Crystal structures of SrCuPrGaO5 (±6 kJ/mol)

a) Cm, 118.7 Å³ per formula unit, energy above the lowest 16.5 kJ/mol
   Sr: 9 O at 2.46–3.20 Å
   Pr: 8 O at 2.33–3.05 Å
   Ga: 4 O at 1.81–1.93 Å
   Cu: 5 O at 1.91–2.44 Å
   O: 0 to 2 Ga at 1.81–1.93 Å, 0 to 2 Pr at 2.33–3.05 Å, 0 to 2 Sr at 2.46–3.20 Å, 0 to 2 Cu at 1.91–2.44 Å

b) Cc, 119.4 Å³ per formula unit, energy above the lowest 0.0 kJ/mol
   Sr: 9 O at 2.53–3.14 Å
   Pr: 8 O at 2.37–3.11 Å
   Ga: 4 O at 1.80–1.90 Å
   Cu: 5 O at 1.92–2.39 Å
   O: 0 to 2 Cu at 1.92–2.39 Å, 0 to 3 Pr at 2.37–3.11 Å, 0 to 4 Sr at 2.53–3.14 Å, 0 to 2 Ga at 1.80–1.90 Å


## Relaxed crystal structures (±1.2 kcal/mol per atom)

### Pr6Ge3S14
Space group P3 (No. 143), 23 atoms in the conventional cell
Cell: a = 10.184 Å, c = 5.720 Å
Pr ×3 at 0.3096 0.1016 0.7573
Pr ×3 at 0.0262 0.5660 0.2481
Ge ×1 at 0.0000 0.0000 0.1736
Ge ×1 at 0.3333 0.6667 0.6649
Ge ×1 at 0.6667 0.3333 0.5093
S ×3 at 0.1474 0.2277 0.0187
S ×3 at 0.1852 0.4383 0.5129
S ×1 at 0.0000 0.0000 0.5522
S ×1 at 0.3333 0.6667 0.0444
S ×3 at 0.4124 0.1695 0.2717
S ×3 at 0.9252 0.5018 0.7621
Volume 513.7 Å³ per formula unit, formation energy -928 kcal/mol

---

### Pr5SiGe2
Space group Amm2 (No. 38), 32 atoms in the conventional cell
Cell: a = 6.587 Å, b = 15.228 Å, c = 8.780 Å
Pr ×8 at 0.2517 0.3325 0.9997
Pr ×4 at 0.5000 0.3747 0.3760
Pr ×2 at 0.5000 0.0000 0.2485
Pr ×4 at 0.0000 0.1249 0.1253
Pr ×2 at 0.0000 0.0000 0.7501
Si ×4 at 0.5000 0.1957 0.1961
Ge ×2 at 0.5000 0.0000 0.6087
Ge ×4 at 0.0000 0.3043 0.3041
Ge ×2 at 0.0000 0.0000 0.3921
Volume 220.2 Å³ per formula unit, formation energy -139 kcal/mol

---

### Pr5Si2Ge
Space group I4/mcm (No. 140), 32 atoms in the conventional cell
Cell: a = 7.798 Å, c = 13.687 Å
Pr ×4 at 0.5000 0.5000 0.5000
Pr ×16 at 0.1765 0.6765 0.3530
Si ×8 at 0.8845 0.3845 0.0000
Ge ×4 at 0.5000 0.5000 0.2500
Volume 208.1 Å³ per formula unit, formation energy -136 kcal/mol
Same arrangement of atoms: Tb5Ni2Sb, Fe5B2P, Er5Ni2In

---

### Pr2TiGe2
Space group P-3m1 (No. 164), 5 atoms in the conventional cell
Cell: a = 4.023 Å, c = 9.185 Å
Pr ×2 at 0.3333 0.6667 0.1734
Ti ×1 at 0.0000 0.0000 0.5000
Ge ×2 at 0.3333 0.6667 0.6372
Volume 128.7 Å³ per formula unit, formation energy -56 kcal/mol


## Relaxed crystal structures (±5 kJ/mol per atom)

PrCoGe
Space group P4/nmm (No. 129), 6 atoms in the conventional cell, origin choice 2
Cell: a = 4.137 Å, c = 6.836 Å
Pr ×2 at 0.7500 0.7500 0.3139; neighbours 4 Co at 2.98 Å, 6 Ge at 3.05–3.44 Å, 8 Pr at 3.88–4.14 Å
Co ×2 at 0.7500 0.2500 0.0000; neighbours 4 Ge at 2.44 Å, 4 Co at 2.93 Å, 4 Pr at 2.98 Å
Ge ×2 at 0.2500 0.2500 0.1894; neighbours 4 Co at 2.44 Å, 6 Pr at 3.05–3.44 Å
Volume 58.5 Å³ per formula unit, formation energy −200 kJ/mol
Same arrangement of atoms: PrRuGe, CeCoGe, DyFeSi, CeRuSi

Pb3Cr2P4O16
Space group P2_1/c (No. 14), 50 atoms in the conventional cell
Cell: a = 8.914 Å, b = 8.957 Å, c = 9.234 Å, β = 116.70 °
Cr ×4 at 0.2478 0.8692 0.7444; neighbours 6 O at 1.95–1.99 Å
P ×4 at 0.5746 0.4109 0.3587; neighbours 4 O at 1.51–1.55 Å
P ×4 at 0.9813 0.3616 0.1565; neighbours 4 O at 1.53–1.55 Å
Pb ×4 at 0.2998 0.2922 0.0292; neighbours 6 O at 2.38–3.05 Å
Pb ×2 at 0.0000 0.0000 0.0000; neighbours 8 O at 2.53–2.69 Å
O ×4 at 0.1559 0.9106 0.5083; neighbours 1 P at 1.53 Å, 1 Cr at 1.99 Å, 1 Pb at 2.92 Å
O ×4 at 0.0935 0.7939 0.2360; neighbours 1 P at 1.55 Å, 1 Cr at 1.98 Å, 1 Pb at 2.69 Å
O ×4 at 0.5905 0.2825 0.2553; neighbours 1 P at 1.54 Å, 1 Cr at 1.98 Å, 1 Pb at 2.49 Å
O ×4 at 0.3873 0.4539 0.2571; neighbours 1 P at 1.55 Å, 1 Cr at 1.98 Å, 1 Pb at 2.38 Å
O ×4 at 0.0813 0.0036 0.7590; neighbours 1 P at 1.55 Å, 1 Cr at 1.96 Å, 1 Pb at 2.63 Å
O ×4 at 0.3921 0.8504 0.9765; neighbours 1 P at 1.51 Å, 1 Cr at 1.95 Å, 1 Pb at 3.05 Å
O ×4 at 0.1012 0.2517 0.1345; neighbours 1 P at 1.53 Å, 2 Pb at 2.40–2.54 Å
O ×4 at 0.3134 0.0435 0.1295; neighbours 1 P at 1.52 Å, 2 Pb at 2.39–2.53 Å
Volume 329.3 Å³ per formula unit, formation energy −5517 kJ/mol

Mg14NiVO16
Space group P4/mmm (No. 123), 32 atoms in the conventional cell
Cell: a = 8.383 Å, c = 4.195 Å
Mg ×2 at 0.0000 0.5000 0.0000; neighbours 6 O at 2.06–2.10 Å
Mg ×4 at 0.0000 0.2488 0.5000; neighbours 6 O at 2.09–2.11 Å
Mg ×4 at 0.5000 0.2485 0.5000; neighbours 6 O at 2.08–2.11 Å
Mg ×4 at 0.2487 0.2487 0.0000; neighbours 6 O at 2.08–2.11 Å
V ×1 at 0.5000 0.5000 0.0000; neighbours 6 O at 2.10–2.13 Å
Ni ×1 at 0.0000 0.0000 0.0000; neighbours 6 O at 2.10 Å
O ×4 at 0.2505 0.0000 0.0000; neighbours 5 Mg at 2.08 Å, 1 Ni at 2.10 Å
O ×4 at 0.2459 0.5000 0.0000; neighbours 5 Mg at 2.06–2.11 Å, 1 V at 2.13 Å
O ×4 at 0.2500 0.2500 0.5000; neighbours 6 Mg at 2.10 Å
O ×1 at 0.0000 0.0000 0.5000; neighbours 4 Mg at 2.09 Å, 2 Ni at 2.10 Å
O ×2 at 0.0000 0.5000 0.5000; neighbours 6 Mg at 2.08–2.11 Å
O ×1 at 0.5000 0.5000 0.5000; neighbours 2 V at 2.10 Å, 4 Mg at 2.11 Å
Volume 294.8 Å³ per formula unit, formation energy −9092 kJ/mol
Same arrangement of atoms: SrMg14ZnO16, Mg14CoTiO16, Mg14HfTiO16, NaMg14LaO16


## Isostructural Pr2M3Ge5, M = Co, Rh and Ir, Ibam (No. 72) (±0.05 eV/atom)

Pr2Co3Ge5: a 9.801 Å; b 11.771 Å; c 5.815 Å; volume per formula unit 167.7 Å³; M–Ge distance 2.33 Å; formation energy from the elements -0.667 eV/atom. Pr2Rh3Ge5: a 10.076 Å; b 11.975 Å; c 5.950 Å; volume per formula unit 179.5 Å³; M–Ge distance 2.40 Å; formation energy from the elements -0.906 eV/atom. Pr2Ir3Ge5: a 10.176 Å; b 11.836 Å; c 6.022 Å; volume per formula unit 181.3 Å³; M–Ge distance 2.39 Å; formation energy from the elements -0.825 eV/atom.


## Crystal structures of MgPr2Mn2Ge2O10 (±11 kJ/mol)

1) P1, 228.8 Å³ per formula unit, relative energy 0.0 kJ/mol; a = 5.708 Å, b = 6.209 Å, c = 6.796 Å, α = 88.7 °, β = 80.7 °, γ = 74.3 °
   Pr: 7 O at 2.33–2.52 Å
   Mg: 4 O at 1.97–2.00 Å
   Mn: 4 O at 2.03–2.21 Å
   Ge: 4 O at 1.74–1.78 Å
   O: 0 to 1 Mg at 1.97–2.00 Å, 0 to 2 Mn at 2.03–2.21 Å, 1 to 2 Pr at 2.33–2.52 Å, 0 to 1 Ge at 1.74–1.78 Å
2) P-1, 219.4 Å³ per formula unit, relative energy 283.2 kJ/mol; a = 5.696 Å, b = 5.959 Å, c = 7.335 Å, α = 108.1 °, β = 97.6 °, γ = 107.0 °
   Pr: 8 O at 2.11–3.20 Å
   Mg: 6 O at 2.11–2.15 Å, 2 Ge at 2.38 Å
   Mn: 6 O at 2.05–2.36 Å
   Ge: 4 O at 1.72–1.79 Å, 1 Mg at 2.38 Å
   O: 1 to 2 Mn at 2.05–2.36 Å, 1 to 2 Pr at 2.11–3.20 Å, 0 to 1 Ge at 1.72–1.79 Å, 0 to 1 Mg at 2.11–2.15 Å
3) P1, 239.9 Å³ per formula unit, relative energy 69.9 kJ/mol; a = 5.926 Å, b = 6.431 Å, c = 6.813 Å, α = 102.8 °, β = 104.6 °, γ = 98.0 °
   Pr: 7 O at 2.14–2.94 Å
   Mg: 4 O at 1.93–2.00 Å
   Mn: 4 O at 1.94–2.16 Å
   Ge: 4 O at 1.74–1.77 Å
   O: 0 to 2 Mn at 1.94–2.16 Å, 1 to 2 Pr at 2.14–2.94 Å, 0 to 1 Ge at 1.74–1.77 Å, 0 to 1 Mg at 1.93–2.00 Å


## Relaxed crystal structures (±1.2 kcal/mol per atom)

Pr4Ge7
Space group C222_1 (No. 20), 44 atoms in the conventional cell
Cell: a = 5.968 Å, b = 13.960 Å, c = 11.915 Å
Pr ×8 at 0.2376 0.7447 0.3810
Pr ×4 at 0.0071 0.5000 0.0000
Pr ×4 at 0.5000 0.5035 0.2500
Ge ×8 at 0.3214 0.8499 0.1606
Ge ×8 at 0.2450 0.6716 0.1290
Ge ×8 at 0.0117 0.9123 0.0099
Ge ×4 at 0.0000 0.5610 0.2500
Volume 248.2 Å³ per formula unit, formation energy -212 kcal/mol

---

Li5FeO4
Space group P2_1/c (No. 14), 40 atoms in the conventional cell
Cell: a = 5.466 Å, b = 6.634 Å, c = 11.123 Å, β = 107.77 °
Li ×4 at 0.3781 0.7979 0.2816
Li ×4 at 0.3659 0.0355 0.0755
Li ×4 at 0.6783 0.7515 0.6677
Li ×4 at 0.6322 0.9774 0.4400
Li ×4 at 0.8955 0.4629 0.8049
Fe ×4 at 0.1108 0.7581 0.9353
O ×4 at 0.2733 0.7448 0.1103
O ×4 at 0.2444 0.2736 0.1435
O ×4 at 0.7469 0.0217 0.6166
O ×4 at 0.7297 0.4647 0.6253
Volume 96.0 Å³ per formula unit, formation energy -461 kcal/mol

---

Zn2AlH12SbO12
Space group P1 (No. 1), 84 atoms in the conventional cell
Cell: a = 5.501 Å, b = 5.511 Å, c = 31.036 Å, α = 88.01 °, β = 88.65 °, γ = 69.89 °
Al: neighbours 0 to 4 H at 1.57–1.67 Å, 0 to 6 O at 1.80–2.06 Å
Zn: neighbours 1 to 4 H at 1.54–1.82 Å, 1 to 3 O at 1.92–2.22 Å
Sb: neighbours 4 to 6 O at 1.98–2.24 Å
H: neighbours 0 to 2 Zn at 1.54–1.82 Å, 0 to 1 O at 0.96–1.06 Å, 0 to 1 Al at 1.57–1.67 Å
O: neighbours 0 to 1 O at 1.32–1.50 Å, 0 to 1 Sb at 1.98–2.24 Å, 0 to 1 H at 0.96–1.06 Å, 0 to 1 Al at 1.80–2.06 Å, 0 to 1 Zn at 1.92–2.22 Å
Volume 294.3 Å³ per formula unit, formation energy -346 kcal/mol

---

Ho2In
Space group P6_3/mmc (No. 194), 6 atoms in the conventional cell
Cell: a = 5.289 Å, c = 6.623 Å
Ho ×2 at 0.3333 0.6667 0.7500
Ho ×2 at 0.0000 0.0000 0.5000
In ×2 at 0.6667 0.3333 0.7500
Volume 80.2 Å³ per formula unit, formation energy -33 kcal/mol
Same arrangement of atoms: Er2In, Sm2In, Nd2In, Y2In


## Relaxed crystal structure (±0.03 eV/atom)

### Pr4Ge3S12
Space group R3c (No. 161), 114 atoms in the conventional cell
Cell: a = 19.199 Å, c = 7.937 Å
Pr ×6; neighbours 9 S at 2.85–3.34 Å
Pr ×18; neighbours 9 S at 2.82–3.67 Å
Ge ×18; neighbours 4 S at 2.20–2.24 Å
S ×18; neighbours 1 Ge at 2.20 Å, 3 Pr at 2.88–3.53 Å
S ×18; neighbours 1 Ge at 2.24 Å, 3 Pr at 2.85–2.87 Å
S ×18; neighbours 1 Ge at 2.20 Å, 3 Pr at 2.96–3.34 Å
S ×18; neighbours 1 Ge at 2.20 Å, 3 Pr at 2.82–3.67 Å
Volume 422.3 Å³ per formula unit, formation energy -1.512 eV/atom
Same arrangement of atoms: Nd4Si3S12, Gd4Si3S12, Gd4Ge3S12, Ce4Ge3S12